PN2H polymorphs (calculated, ±3 kJ/mol)

A) I2_12_12_1, 38.4 Å³ per formula unit, energy above the lowest 1.8 kJ/mol; a = 4.691 Å, b = 4.704 Å, c = 6.962 Å
   P: 4 N at 1.59–1.66 Å
   H: 1 N at 1.02 Å
   N: 2 P at 1.59–1.66 Å, 0 to 1 H at 1.02 Å
B) P2/c, 36.4 Å³ per formula unit, energy above the lowest 3.3 kJ/mol; a = 7.840 Å, b = 4.809 Å, c = 8.139 Å, β = 108.6 °
   P: 4 N at 1.56–1.67 Å
   H: 1 N at 1.02 Å
   N: 2 P at 1.56–1.67 Å, 0 to 1 H at 1.02 Å
C) P2_12_12_1, 37.9 Å³ per formula unit, energy above the lowest 0.0 kJ/mol; a = 4.645 Å, b = 4.653 Å, c = 7.016 Å
   P: 4 N at 1.59–1.66 Å
   H: 1 N at 1.02 Å
   N: 0 to 1 H at 1.02 Å, 2 P at 1.59–1.66 Å

---

PNCl2 polymorphs (±7 meV/atom)

1) P4_2/n, 83.1 Å³ per formula unit, relative energy 1 meV/atom
   P: 2 N at 1.56 Å, 2 Cl at 1.99 Å
   N: 2 P at 1.56 Å
   Cl: 1 P at 1.99 Å
2) P2_12_12_1, 86.7 Å³ per formula unit, relative energy 7 meV/atom
   P: 2 N at 1.55–1.57 Å, 2 Cl at 1.99–2.01 Å
   N: 2 P at 1.55–1.57 Å
   Cl: 1 P at 1.99–2.01 Å
3) P2_1, 88.0 Å³ per formula unit, relative energy 8 meV/atom
   P: 2 N at 1.56–1.59 Å, 2 Cl at 1.99 Å
   N: 2 P at 1.56–1.59 Å
   Cl: 1 P at 1.99 Å
4) P4_2/n, 83.2 Å³ per formula unit, relative energy 0 meV/atom
   P: 2 N at 1.57 Å, 2 Cl at 1.99 Å
   N: 2 P at 1.57 Å
   Cl: 1 P at 1.99 Å
5) Pnma, 88.3 Å³ per formula unit, relative energy 14 meV/atom
   P: 2 N at 1.58 Å, 2 Cl at 1.99 Å
   N: 2 P at 1.58 Å
   Cl: 1 P at 1.99 Å